Relaxed crystal structures (calculated, ±0.07 eV/atom)

### Re4Si7
Space group Cm (No. 8), 44 atoms in the conventional cell
Cell: a = 23.188 Å, b = 3.114 Å, c = 8.306 Å, β = 92.49 °
Re ×2 at 0.2482 0.5000 0.2565
Re ×2 at 0.1279 0.0000 0.8930
Re ×2 at 0.3743 0.5000 0.1260
Re ×2 at 0.4973 0.0000 0.5034
Re ×2 at 0.1245 0.5000 0.3799
Re ×2 at 0.3792 0.0000 0.6450
Re ×2 at 0.2480 0.0000 0.7626
Re ×2 at 0.4984 0.5000 0.0199
Si ×2 at 0.4596 0.5000 0.7250
Si ×2 at 0.0792 0.5000 0.0783
Si ×2 at 0.3297 0.5000 0.8294
Si ×2 at 0.0419 0.0000 0.3091
Si ×2 at 0.3045 0.0000 0.4373
Si ×2 at 0.4562 0.0000 0.2188
Si ×2 at 0.2041 0.0000 0.4771
Si ×2 at 0.2090 0.5000 0.9640
Si ×2 at 0.1645 0.0000 0.1808
Si ×2 at 0.4066 0.5000 0.4242
Si ×2 at 0.2939 0.0000 0.0608
Si ×2 at 0.0598 0.0000 0.6652
Si ×2 at 0.4166 0.0000 0.9310
Si ×2 at 0.1601 0.5000 0.6776
Volume 149.8 Å³ per formula unit, formation energy -0.291 eV/atom

### Mg2Ti
Space group Amm2 (No. 38), 12 atoms in the conventional cell
Cell: a = 5.031 Å, b = 3.019 Å, c = 16.187 Å
Mg ×2 at 0.5000 0.5000 0.4933
Mg ×2 at 0.5000 0.5000 0.1702
Mg ×2 at 0.5000 0.0000 0.3308
Mg ×2 at 0.0000 0.5000 0.0589
Ti ×2 at 0.0000 0.0000 0.2337
Ti ×2 at 0.0000 0.5000 0.3795
Volume 61.5 Å³ per formula unit, formation energy 0.153 eV/atom

### Li2Cr3TeO8
Space group P6_3mc (No. 186), 28 atoms in the conventional cell
Cell: a = 5.854 Å, c = 9.618 Å
Li ×2 at 0.6667 0.3333 0.4059
Li ×2 at 0.0000 0.0000 0.4906
Cr ×6 at 0.8300 0.6599 0.7148
Te ×2 at 0.6667 0.3333 0.9892
O ×6 at 0.8399 0.6798 0.0971
O ×6 at 0.5166 0.4834 0.8388
O ×2 at 0.6667 0.3333 0.6080
O ×2 at 0.0000 0.0000 0.8082
Volume 142.7 Å³ per formula unit, formation energy -2.052 eV/atom

### Na3CaNbSiP2O12
Space group Cc (No. 9), 80 atoms in the conventional cell
Cell: a = 15.450 Å, b = 8.998 Å, c = 8.852 Å, β = 123.64 °
Na ×4 at 0.7509 0.7824 0.5105
Na ×4 at 0.4947 0.8823 0.2594
Na ×4 at 0.1794 0.0538 0.0998
Ca ×4 at 0.6120 0.7629 0.6493
Nb ×4 at 0.3960 0.7404 0.8508
Si ×4 at 0.6455 0.1302 0.5468
P ×4 at 0.4998 0.5426 0.2230
P ×4 at 0.3572 0.0899 0.9576
O ×4 at 0.6473 0.9568 0.5180
O ×4 at 0.3418 0.9177 0.9468
O ×4 at 0.4427 0.4242 0.2776
O ×4 at 0.0502 0.9655 0.1432
O ×4 at 0.2710 0.1566 0.7814
O ×4 at 0.7513 0.1810 0.7484
O ×4 at 0.3589 0.1372 0.1343
O ×4 at 0.6455 0.2460 0.4154
O ×4 at 0.4611 0.1252 0.9927
O ×4 at 0.5306 0.1773 0.5253
O ×4 at 0.5746 0.6379 0.3842
O ×4 at 0.4095 0.6412 0.0755
Volume 256.1 Å³ per formula unit, formation energy -2.730 eV/atom

### Li3FeBPO7
Space group P-1 (No. 2), 26 atoms in the conventional cell
Cell: a = 4.927 Å, b = 6.302 Å, c = 8.317 Å, α = 92.94 °, β = 95.11 °, γ = 94.03 °
Li ×2 at 0.7637 0.7200 0.9094
Li ×2 at 0.2867 0.9309 0.7470
Li ×2 at 0.3001 0.4438 0.7899
Fe ×2 at 0.8002 0.2386 0.6682
B ×2 at 0.7123 0.2468 0.9496
P ×2 at 0.7283 0.7364 0.5770
O ×2 at 0.3645 0.7199 0.9005
O ×2 at 0.9758 0.2754 0.9035
O ×2 at 0.5199 0.1909 0.8173
O ×2 at 0.8919 0.9307 0.6674
O ×2 at 0.7389 0.5558 0.6933
O ×2 at 0.4294 0.7898 0.5415
O ×2 at 0.1492 0.3223 0.5798
Volume 128.1 Å³ per formula unit, formation energy -2.432 eV/atom

### SrMg2Ga2N4
Space group Cm (No. 8), 18 atoms in the conventional cell
Cell: a = 11.723 Å, b = 3.331 Å, c = 8.300 Å, β = 134.83 °
Sr ×2 at 0.4932 0.5000 0.9955
Mg ×2 at 0.1355 0.5000 0.8132
Mg ×2 at 0.1754 0.0000 0.5455
Ga ×2 at 0.8654 0.5000 0.1736
Ga ×2 at 0.8108 0.0000 0.4524
N ×2 at 0.7767 0.0000 0.1875
N ×2 at 0.2540 0.0000 0.8539
N ×2 at 0.8985 0.5000 0.6344
N ×2 at 0.0906 0.5000 0.3440
Volume 114.9 Å³ per formula unit, formation energy -0.814 eV/atom

### K3VH2C2O10
Space group P2_1/c (No. 14), 72 atoms in the conventional cell
Cell: a = 7.030 Å, b = 7.749 Å, c = 17.318 Å, β = 98.82 °
K ×4 at 0.3344 0.4740 0.8448
K ×4 at 0.7920 0.4435 0.5751
K ×4 at 0.1451 0.6747 0.2052
V ×4 at 0.2488 0.2182 0.1653
H ×4 at 0.3924 0.7447 0.5539
H ×4 at 0.4123 0.9096 0.1130
C ×4 at 0.7549 0.9726 0.4659
C ×4 at 0.1561 0.3022 0.9989
O ×4 at 0.2913 0.0293 0.6073
O ×4 at 0.4815 0.8412 0.0798
O ×4 at 0.1517 0.3373 0.2447
O ×4 at 0.8501 0.6805 0.4516
O ×4 at 0.4927 0.6884 0.3544
O ×4 at 0.1004 0.2891 0.9283
O ×4 at 0.0059 0.1737 0.6748
O ×4 at 0.5085 0.7497 0.7762
O ×4 at 0.1959 0.4806 0.6832
O ×4 at 0.7334 0.0948 0.5104
Volume 233.0 Å³ per formula unit, formation energy -1.598 eV/atom

### U3Pa
Space group C2/m (No. 12), 8 atoms in the conventional cell
Cell: a = 11.181 Å, b = 4.054 Å, c = 4.171 Å, β = 111.00 °
U ×4 at 0.2490 0.0000 0.2106
U ×2 at 0.5000 0.0000 0.0000
Pa ×2 at 0.0000 0.0000 0.5000
Volume 88.2 Å³ per formula unit, formation energy 0.167 eV/atom